## Mixtures of solids and their lowest-energy products at 0 K (calculated)

3 FeBr2 + 2 Pr → 3 Fe + 2 PrBr3
Formation energies (kcal/mol): FeBr2 -55.95; Pr 0.00; Fe 0.00; PrBr3 -202.64.
ΔE = 3×(0.00) + 2×(-202.64) − 3×(-55.95) − 2×(0.00) ≈ -237 ± 5 kcal/mol

PdO + 2 Li → Pd + Li2O
Formation energies (kcal/mol): PdO -27; Li 0; Pd 0; Li2O -144.
ΔE = 1×(0) + 1×(-144) − 1×(-27) − 2×(0) = -117 ± 1.8 kcal/mol

Nd2Se3 + Tm → 2 NdSe + TmSe
Formation energies (kcal/mol): Nd2Se3 -254.3; Tm 0.0; NdSe -99.7; TmSe -93.1.
ΔE = 2×(-99.7) + 1×(-93.1) − 1×(-254.3) − 1×(0.0) ≈ -38 ± 5 kcal/mol

AsCl3 + 2 VCl5 → AsCl5 + 2 VCl4
Formation energies (kcal/mol): AsCl3 -77.9; VCl5 -143.2; AsCl5 -81.8; VCl4 -142.9.
ΔE = 1×(-81.8) + 2×(-142.9) − 1×(-77.9) − 2×(-143.2) ≈ -3 ± 3 kcal/mol

2 SbCl3 + 3 Fe → 2 Sb + 3 FeCl2
Formation energies (kcal/mol): SbCl3 -93.4; Fe 0.0; Sb 0.0; FeCl2 -82.5.
ΔE = 2×(0.0) + 3×(-82.5) − 2×(-93.4) − 3×(0.0) ≈ -61 ± 5 kcal/mol

PtCl2 + CeCl3: no products of lower energy found

RhCl3 + 3 Li → Rh + 3 LiCl
Formation energies (kcal/mol): RhCl3 -74; Li 0; Rh 0; LiCl -98.
ΔE = 1×(0) + 3×(-98) − 1×(-74) − 3×(0) = -220 ± 3 kcal/mol

RuBr3 + AsBr3: no products of lower energy found

ZrS2 + FeS: no products of lower energy found

HgF2 + SnF2 → Hg + SnF4
Formation energies (kcal/mol): HgF2 -107; SnF2 -163; Hg 0; SnF4 -298.
ΔE = 1×(0) + 1×(-298) − 1×(-107) − 1×(-163) = -28 ± 3 kcal/mol